Crystal structures (calculated, machine-learned potential, ±0.03 eV per atom)

### CuAlO3
Space group P1 (No. 1), 30 atoms in the conventional cell
Cell: a = 5.185 Å, b = 5.674 Å, c = 10.364 Å, α = 89.62 °, β = 89.96 °, γ = 65.32 °
Al ×1 at 0.3485 0.2985 0.2457; neighbours 6 O at 1.86–1.99 Å
Al ×1 at 0.7211 0.6246 0.7164; neighbours 6 O at 1.86–2.04 Å
Al ×1 at 0.3513 0.3001 0.7449; neighbours 6 O at 1.85–2.04 Å
Al ×1 at 0.6528 0.6361 0.2195; neighbours 6 O at 1.86–2.04 Å
Al ×1 at 0.0407 0.9677 0.7647; neighbours 6 O at 1.84–2.17 Å
Al ×1 at 0.9643 0.0210 0.2639; neighbours 6 O at 1.86–2.20 Å
Cu ×1 at 0.6712 0.0097 0.5209; neighbours 5 O at 1.80–2.38 Å
Cu ×1 at 0.9911 0.6785 0.9965; neighbours 5 O at 1.82–2.32 Å
Cu ×1 at 0.6629 0.3372 0.9865; neighbours 5 O at 1.79–2.42 Å
Cu ×1 at 0.3388 0.6654 0.4925; neighbours 5 O at 1.81–2.39 Å
Cu ×1 at 0.0077 0.3201 0.4902; neighbours 5 O at 1.81–2.38 Å
Cu ×1 at 0.3139 0.0175 0.0205; neighbours 5 O at 1.79–2.41 Å
O ×1 at 0.2128 0.3579 0.0634; neighbours 3 Cu at 1.83–2.42 Å, 1 Al at 1.99 Å
O ×1 at 0.7967 0.6512 0.5377; neighbours 3 Cu at 1.81–2.39 Å, 1 Al at 1.91 Å
O ×1 at 0.4327 0.3417 0.5623; neighbours 3 Cu at 1.82–2.38 Å, 1 Al at 1.97 Å
O ×1 at 0.5546 0.6690 0.0368; neighbours 3 Cu at 1.81–2.32 Å, 1 Al at 1.95 Å
O ×1 at 0.8854 0.0074 0.9355; neighbours 3 Cu at 1.82–2.41 Å, 1 Al at 1.92 Å
O ×1 at 0.1073 0.9865 0.4360; neighbours 3 Cu at 1.81–2.38 Å, 1 Al at 1.91 Å
O ×1 at 0.3169 0.0471 0.8484; neighbours 1 Cu at 1.79 Å, 2 Al at 1.85–1.88 Å
O ×1 at 0.9853 0.3866 0.3179; neighbours 1 Cu at 1.82 Å, 3 Al at 1.89–2.20 Å
O ×1 at 0.3969 0.5715 0.3230; neighbours 1 Cu at 1.83 Å, 2 Al at 1.86 Å
O ×1 at 0.5980 0.4208 0.8190; neighbours 1 Cu at 1.79 Å, 2 Al at 1.85 Å
O ×1 at 0.0395 0.5990 0.8202; neighbours 1 Cu at 1.88 Å, 3 Al at 1.92–2.17 Å
O ×1 at 0.6318 0.0422 0.3482; neighbours 1 Cu at 1.80 Å, 2 Al at 1.89 Å
O ×1 at 0.3131 0.9840 0.1935; neighbours 1 Cu at 1.80 Å, 3 Al at 1.88–2.04 Å
O ×1 at 0.0187 0.2688 0.6657; neighbours 1 Cu at 1.84 Å, 3 Al at 1.95–2.04 Å
O ×1 at 0.3311 0.7598 0.6590; neighbours 1 Cu at 1.81 Å, 2 Al at 1.84–1.93 Å
O ×1 at 0.6997 0.2819 0.1597; neighbours 1 Cu at 1.82 Å, 3 Al at 1.88–2.02 Å
O ×1 at 0.9129 0.7688 0.1667; neighbours 1 Cu at 1.84 Å, 2 Al at 1.86–1.88 Å
O ×1 at 0.7024 0.9793 0.6947; neighbours 1 Cu at 1.81 Å, 3 Al at 1.87–2.04 Å
Volume 46.2 Å³ per formula unit, formation energy -9.20 eV per formula unit

### Cu3Al2O6
Space group Cmc2_1 (No. 36), 44 atoms in the conventional cell
Cell: a = 2.783 Å, b = 17.467 Å, c = 9.681 Å
Al ×4 at 0.0000 0.0013 0.9981; neighbours 6 O at 1.78–2.03 Å
Al ×4 at 0.5000 0.1576 0.9981; neighbours 6 O at 1.82–1.97 Å
Cu ×4 at 0.0000 0.4041 0.7505; neighbours 5 O at 1.86–2.42 Å
Cu ×4 at 0.5000 0.2405 0.7559; neighbours 4 O at 1.87–2.03 Å
Cu ×4 at 0.0000 0.0591 0.7476; neighbours 4 O at 1.97 Å
O ×4 at 0.0000 0.4387 0.3915; neighbours 2 Cu at 1.97 Å, 3 Al at 1.97–2.03 Å
O ×4 at 0.5000 0.3040 0.3859; neighbours 2 Al at 1.89 Å, 2 Cu at 2.03 Å
O ×4 at 0.0000 0.0719 0.3705; neighbours 1 Al at 1.78 Å, 2 Cu at 1.86 Å
O ×4 at 0.0000 0.4621 0.1094; neighbours 2 Al at 1.89 Å, 2 Cu at 1.97 Å
O ×4 at 0.5000 0.2218 0.1467; neighbours 1 Al at 1.82 Å, 3 Cu at 1.87–2.42 Å
O ×4 at 0.0000 0.0973 0.0921; neighbours 3 Al at 1.91–1.97 Å, 2 Cu at 2.07 Å
Volume 117.6 Å³ per formula unit, formation energy -20.23 eV per formula unit

### Cu6Al10O21
Space group P1 (No. 1), 37 atoms in the conventional cell
Cell: a = 5.466 Å, b = 5.695 Å, c = 14.770 Å, α = 91.34 °, β = 94.84 °, γ = 112.54 °
Al ×1 at 0.1609 0.0391 0.4050; neighbours 4 O at 1.74–1.79 Å
Al ×1 at 0.8288 0.4067 0.6971; neighbours 5 O at 1.78–2.05 Å
Al ×1 at 0.0398 0.2382 0.2202; neighbours 4 O at 1.70–1.79 Å
Al ×1 at 0.8759 0.7441 0.5581; neighbours 4 O at 1.74–1.80 Å
Al ×1 at 0.5920 0.1007 0.8565; neighbours 4 O at 1.75–1.86 Å
Al ×1 at 0.4534 0.6281 0.1332; neighbours 4 O at 1.69–1.80 Å
Al ×1 at 0.1987 0.4814 0.9083; neighbours 5 O at 1.78–1.98 Å
Al ×1 at 0.0151 0.7232 0.2274; neighbours 4 O at 1.73–1.76 Å
Al ×1 at 0.7237 0.1828 0.4864; neighbours 4 O at 1.76–1.80 Å
Al ×1 at 0.6920 0.6053 0.8491; neighbours 5 O at 1.78–1.89 Å
Cu ×1 at 0.8560 0.4504 0.0382; neighbours 5 O at 1.91–2.27 Å
Cu ×1 at 0.3035 0.5833 0.4988; neighbours 3 O at 1.89–1.95 Å
Cu ×1 at 0.3057 0.2173 0.6935; neighbours 4 O at 1.86–2.04 Å
Cu ×1 at 0.8656 0.9586 0.0306; neighbours 4 O at 1.85–2.05 Å
Cu ×1 at 0.5657 0.1675 0.2550; neighbours 4 O at 1.94–2.06 Å
Cu ×1 at 0.3695 0.7417 0.6894; neighbours 4 O at 1.94–1.96 Å
O ×1 at 0.9973 0.9792 0.2921; neighbours 3 Al at 1.76–1.79 Å
O ×1 at 0.6881 0.4091 0.5642; neighbours 3 Al at 1.78–2.05 Å
O ×1 at 0.4662 0.7701 0.8647; neighbours 3 Al at 1.75–1.90 Å
O ×1 at 0.8016 0.6996 0.1286; neighbours 2 Al at 1.76–1.80 Å, 2 Cu at 2.05 Å
O ×1 at 0.0546 0.2546 0.4596; neighbours 2 Al at 1.75–1.78 Å, 1 Cu at 1.89 Å
O ×1 at 0.6039 0.5670 0.7233; neighbours 2 Al at 1.85–1.87 Å, 2 Cu at 1.94–2.04 Å
O ×1 at 0.3651 0.3594 0.1984; neighbours 2 Al at 1.70–1.76 Å, 1 Cu at 1.98 Å
O ×1 at 0.0899 0.8666 0.6566; neighbours 1 Al at 1.74 Å, 2 Cu at 1.93–1.95 Å
O ×1 at 0.8760 0.2024 0.9410; neighbours 2 Al at 1.80–1.98 Å, 2 Cu at 1.93–2.03 Å
O ×1 at 0.9206 0.4372 0.2792; neighbours 2 Al at 1.73–1.76 Å, 1 Cu at 1.96 Å
O ×1 at 0.6318 0.8687 0.5276; neighbours 2 Al at 1.77–1.80 Å, 1 Cu at 1.91 Å
O ×1 at 0.4167 0.3048 0.8729; neighbours 3 Al at 1.79–1.92 Å
O ×1 at 0.3472 0.8275 0.2035; neighbours 2 Al at 1.75–1.80 Å, 1 Cu at 1.94 Å
O ×1 at 0.1141 0.4054 0.6479; neighbours 1 Al at 1.78 Å, 2 Cu at 1.86–1.94 Å
O ×1 at 0.8923 0.7092 0.9548; neighbours 1 Al at 1.78 Å, 2 Cu at 1.85–1.91 Å
O ×1 at 0.8215 0.1805 0.1213; neighbours 1 Al at 1.75 Å, 2 Cu at 1.91–1.95 Å
O ×1 at 0.0748 0.7679 0.4677; neighbours 2 Al at 1.75–1.77 Å, 1 Cu at 1.95 Å
O ×1 at 0.5930 0.0954 0.7306; neighbours 2 Al at 1.86 Å, 2 Cu at 1.96–1.99 Å
O ×1 at 0.2975 0.5672 0.0262; neighbours 2 Al at 1.69–1.78 Å, 1 Cu at 2.27 Å
O ×1 at 0.4976 0.1476 0.3904; neighbours 2 Al at 1.74–1.76 Å, 1 Cu at 2.06 Å
O ×1 at 0.9513 0.4860 0.8157; neighbours 3 Al at 1.80–1.89 Å
Volume 422.4 Å³ per formula unit, formation energy -90.06 eV per formula unit

### CuAl2O4
Space group P1 (No. 1), 56 atoms in the conventional cell
Cell: a = 5.637 Å, b = 5.668 Å, c = 18.873 Å, α = 96.06 °, β = 91.81 °, γ = 119.10 °
Al ×1 at 0.3756 0.7423 0.1254; neighbours 6 O at 1.84–1.98 Å
Al ×1 at 0.8706 0.7461 0.1263; neighbours 6 O at 1.85–1.98 Å
Al ×1 at 0.3755 0.2530 0.1256; neighbours 6 O at 1.85–2.01 Å
Al ×1 at 0.1384 0.2625 0.3750; neighbours 6 O at 1.82–1.97 Å
Al ×1 at 0.6377 0.2651 0.3755; neighbours 6 O at 1.83–2.00 Å
Al ×1 at 0.3541 0.1841 0.5303; neighbours 4 O at 1.78–1.83 Å
Al ×1 at 0.1374 0.7647 0.3764; neighbours 6 O at 1.84–2.07 Å
Al ×1 at 0.0086 0.4979 0.4976; neighbours 6 O at 1.87–1.94 Å
Al ×1 at 0.3821 0.7546 0.6245; neighbours 6 O at 1.84–2.04 Å
Al ×1 at 0.9065 0.3064 0.2155; neighbours 4 O at 1.78–1.84 Å
Al ×1 at 0.8738 0.2473 0.6245; neighbours 6 O at 1.84–2.03 Å
Al ×1 at 0.6092 0.2342 0.8743; neighbours 6 O at 1.86–2.00 Å
Al ×1 at 0.1104 0.2376 0.8750; neighbours 6 O at 1.87–1.98 Å
Al ×1 at 0.7416 0.0024 0.7498; neighbours 6 O at 1.88–1.91 Å
Al ×1 at 0.6111 0.7413 0.8742; neighbours 6 O at 1.86–1.97 Å
Al ×1 at 0.1448 0.7986 0.9681; neighbours 4 O at 1.76–1.87 Å
Cu ×1 at 0.8270 0.1861 0.0313; neighbours 4 O at 1.87–2.02 Å
Cu ×1 at 0.4956 0.4967 0.0014; neighbours 6 O at 1.94–2.21 Å
Cu ×1 at 0.5922 0.7031 0.2836; neighbours 4 O at 1.88–2.01 Å
Cu ×1 at 0.2594 0.0084 0.2533; neighbours 6 O at 1.94–2.22 Å
Cu ×1 at 0.8769 0.7533 0.6236; neighbours 6 O at 1.92–2.19 Å
Cu ×1 at 0.0747 0.6863 0.7755; neighbours 4 O at 1.92–2.00 Å
Cu ×1 at 0.6670 0.8170 0.4685; neighbours 4 O at 1.92–1.97 Å
Cu ×1 at 0.3997 0.3161 0.7188; neighbours 4 O at 1.86–2.05 Å
O ×1 at 0.6778 0.8692 0.0750; neighbours 2 Al at 1.84 Å, 2 Cu at 1.87–2.15 Å
O ×1 at 0.5649 0.6071 0.1806; neighbours 3 Al at 1.90–1.92 Å, 1 Cu at 1.94 Å
O ×1 at 0.2239 0.4024 0.0693; neighbours 2 Al at 1.85–1.86 Å, 2 Cu at 1.94–2.02 Å
O ×1 at 0.6763 0.3941 0.0726; neighbours 2 Al at 1.86–1.89 Å, 2 Cu at 1.88–1.96 Å
O ×1 at 0.0685 0.1101 0.1823; neighbours 3 Al at 1.83–1.96 Å, 1 Cu at 1.99 Å
O ×1 at 0.4396 0.3812 0.3255; neighbours 2 Al at 1.82 Å, 2 Cu at 1.88–2.14 Å
O ×1 at 0.5439 0.1041 0.1844; neighbours 3 Al at 1.83–1.98 Å, 1 Cu at 2.00 Å
O ×1 at 0.3229 0.1284 0.4349; neighbours 4 Al at 1.78–1.99 Å
O ×1 at 0.1849 0.8797 0.0680; neighbours 4 Al at 1.87–2.01 Å
O ×1 at 0.9882 0.9191 0.3215; neighbours 2 Al at 1.84 Å, 2 Cu at 1.94–2.01 Å
O ×1 at 0.0675 0.6191 0.1791; neighbours 3 Al at 1.78–1.90 Å, 1 Cu at 2.22 Å
O ×1 at 0.4430 0.9125 0.3267; neighbours 2 Al at 1.85 Å, 2 Cu at 1.89–1.97 Å
O ×1 at 0.8421 0.6089 0.4305; neighbours 3 Al at 1.86–1.88 Å, 1 Cu at 1.97 Å
O ×1 at 0.1929 0.8490 0.5568; neighbours 3 Al at 1.80–1.93 Å, 1 Cu at 2.10 Å
O ×1 at 0.2796 0.6025 0.4341; neighbours 3 Al at 1.87–1.90 Å, 1 Cu at 1.96 Å
O ×1 at 0.9453 0.3876 0.3134; neighbours 4 Al at 1.84–2.07 Å
O ×1 at 0.0672 0.6037 0.6715; neighbours 2 Al at 1.86 Å, 2 Cu at 1.92–1.96 Å
O ×1 at 0.7121 0.3610 0.5553; neighbours 3 Al at 1.78–1.90 Å, 1 Cu at 2.19 Å
O ×1 at 0.8509 0.1714 0.4333; neighbours 3 Al at 1.88 Å, 1 Cu at 1.96 Å
O ×1 at 0.1910 0.3808 0.5629; neighbours 4 Al at 1.83–2.04 Å
O ×1 at 0.8992 0.3336 0.8153; neighbours 3 Al at 1.89–1.91 Å, 1 Cu at 2.00 Å
O ×1 at 0.5709 0.1059 0.6800; neighbours 3 Al at 1.90 Å, 1 Cu at 1.97 Å
O ×1 at 0.0277 0.1317 0.6907; neighbours 2 Al at 1.84–1.88 Å, 2 Cu at 1.86–2.12 Å
O ×1 at 0.7993 0.0982 0.9269; neighbours 3 Al at 1.89 Å, 1 Cu at 1.96 Å
O ×1 at 0.6871 0.8931 0.5705; neighbours 2 Al at 1.89 Å, 2 Cu at 1.92 Å
O ×1 at 0.4635 0.8958 0.8137; neighbours 3 Al at 1.90 Å, 1 Cu at 1.98 Å
O ×1 at 0.5707 0.6664 0.6883; neighbours 2 Al at 1.84–1.89 Å, 2 Cu at 1.90–2.04 Å
O ×1 at 0.9106 0.8878 0.8174; neighbours 3 Al at 1.90 Å, 1 Cu at 1.92 Å
O ×1 at 0.3001 0.6040 0.9326; neighbours 3 Al at 1.80–1.98 Å, 1 Cu at 2.00 Å
O ×1 at 0.7897 0.5997 0.9347; neighbours 3 Al at 1.80–2.00 Å, 1 Cu at 2.00 Å
O ×1 at 0.4286 0.3835 0.8284; neighbours 3 Al at 1.86 Å, 1 Cu at 2.05 Å
O ×1 at 0.3003 0.1036 0.9298; neighbours 3 Al at 1.76–1.92 Å, 1 Cu at 2.21 Å
Volume 65.2 Å³ per formula unit, formation energy -18.69 eV per formula unit

### CuAlO3
Space group R-3 (No. 148), 30 atoms in the conventional cell
Cell: a = 4.841 Å, c = 13.148 Å
Al ×6 at 0.0000 0.0000 0.3510; neighbours 6 O at 1.85–1.95 Å
Cu ×6 at 0.6667 0.3333 0.4834; neighbours 6 O at 1.95–2.00 Å
O ×18 at 0.6741 0.6412 0.5868; neighbours 2 Al at 1.85–1.95 Å, 2 Cu at 1.95–2.00 Å
Volume 44.5 Å³ per formula unit, formation energy -9.43 eV per formula unit

### CuAl2O4
Space group Cm (No. 8), 112 atoms in the conventional cell
Cell: a = 9.747 Å, b = 5.717 Å, c = 19.003 Å, β = 100.27 °
Al ×4 at 0.6190 0.7535 0.6249; neighbours 6 O at 1.86–1.99 Å
Al ×2 at 0.3740 0.0000 0.6241; neighbours 6 O at 1.86–1.98 Å
Al ×4 at 0.3760 0.2464 0.8756; neighbours 6 O at 1.85–2.01 Å
Al ×2 at 0.1307 0.0000 0.8749; neighbours 6 O at 1.86–1.99 Å
Al ×4 at 0.1378 0.2470 0.1257; neighbours 6 O at 1.84–2.01 Å
Al ×2 at 0.4012 0.5000 0.7156; neighbours 4 O at 1.78–1.88 Å
Al ×2 at 0.3897 0.5000 0.1266; neighbours 6 O at 1.86–2.03 Å
Al ×2 at 0.2503 0.5000 0.2498; neighbours 6 O at 1.89 Å
Al ×2 at 0.6585 0.0000 0.9654; neighbours 4 O at 1.78–1.84 Å
Al ×2 at 0.1146 0.5000 0.3720; neighbours 6 O at 1.87–1.98 Å
Al ×4 at 0.8613 0.7497 0.3741; neighbours 6 O at 1.89–1.95 Å
Al ×2 at 0.1436 0.0000 0.4668; neighbours 4 O at 1.77–1.87 Å
Cu ×2 at 0.3360 0.5000 0.5312; neighbours 4 O at 1.84–1.97 Å
Cu ×2 at 0.4945 0.0000 0.5001; neighbours 6 O at 1.94–2.20 Å
Cu ×2 at 0.5937 0.0000 0.7828; neighbours 4 O at 1.83–1.96 Å
Cu ×2 at 0.2518 0.0000 0.7515; neighbours 6 O at 1.94–2.19 Å
Cu ×2 at 0.8551 0.5000 0.0342; neighbours 4 O at 1.83–1.97 Å
Cu ×2 at 0.5099 0.5000 0.0029; neighbours 6 O at 1.94–2.20 Å
Cu ×2 at 0.0847 0.0000 0.2796; neighbours 4 O at 1.89–1.95 Å
Cu ×2 at 0.9091 0.5000 0.2153; neighbours 4 O at 1.92–2.06 Å
O ×2 at 0.1847 0.5000 0.5765; neighbours 2 Cu at 1.84–2.14 Å, 2 Al at 1.86 Å
O ×2 at 0.5579 0.0000 0.6782; neighbours 3 Al at 1.89 Å, 1 Cu at 1.96 Å
O ×4 at 0.9419 0.7226 0.5679; neighbours 2 Al at 1.86–1.87 Å, 2 Cu at 1.94 Å
O ×2 at 0.4419 0.0000 0.8277; neighbours 2 Cu at 1.83–2.14 Å, 2 Al at 1.85 Å
O ×4 at 0.3049 0.2356 0.6830; neighbours 3 Al at 1.83–1.95 Å, 1 Cu at 2.00 Å
O ×4 at 0.6988 0.7223 0.8188; neighbours 2 Al at 1.86–1.87 Å, 2 Cu at 1.94 Å
O ×2 at 0.3143 0.0000 0.9291; neighbours 3 Al at 1.90 Å, 1 Cu at 1.97 Å
O ×2 at 0.1832 0.0000 0.5667; neighbours 4 Al at 1.87–1.99 Å
O ×2 at 0.0542 0.0000 0.6762; neighbours 3 Al at 1.78–1.92 Å, 1 Cu at 2.19 Å
O ×2 at 0.7037 0.5000 0.0790; neighbours 2 Cu at 1.83–2.16 Å, 2 Al at 1.84 Å
O ×4 at 0.5614 0.7348 0.9335; neighbours 3 Al at 1.83–1.94 Å, 1 Cu at 2.01 Å
O ×4 at 0.9593 0.2230 0.0712; neighbours 2 Al at 1.86 Å, 2 Cu at 1.94 Å
O ×2 at 0.4398 0.5000 0.8159; neighbours 4 Al at 1.88–2.01 Å
O ×2 at 0.0765 0.0000 0.1797; neighbours 1 Cu at 1.89 Å, 3 Al at 1.90 Å
O ×2 at 0.8121 0.0000 0.9265; neighbours 3 Al at 1.78–1.91 Å, 1 Cu at 2.20 Å
O ×2 at 0.4152 0.5000 0.3194; neighbours 3 Al at 1.89 Å, 1 Cu at 1.94 Å
O ×4 at 0.3147 0.7112 0.1861; neighbours 3 Al at 1.89–1.91 Å, 1 Cu at 1.92 Å
O ×2 at 0.2985 0.5000 0.4259; neighbours 3 Al at 1.90 Å, 1 Cu at 1.97 Å
O ×4 at 0.1861 0.7154 0.3124; neighbours 3 Al at 1.89 Å, 1 Cu at 1.95 Å
O ×2 at 0.1980 0.5000 0.0639; neighbours 4 Al at 1.84–2.03 Å
O ×2 at 0.0861 0.5000 0.1799; neighbours 3 Al at 1.89 Å, 1 Cu at 1.96 Å
O ×4 at 0.0477 0.7413 0.4325; neighbours 3 Al at 1.81–1.98 Å, 1 Cu at 2.01 Å
O ×2 at 0.9289 0.5000 0.3250; neighbours 3 Al at 1.87–1.89 Å, 1 Cu at 2.06 Å
O ×2 at 0.2933 0.0000 0.4263; neighbours 3 Al at 1.77–1.92 Å, 1 Cu at 2.20 Å
Volume 65.1 Å³ per formula unit, formation energy -18.64 eV per formula unit